Crystal structure (calculated, ±0.03 eV per atom)

### Cr12Ti7O48
Space group P1 (No. 1), 67 atoms in the conventional cell
Cell: a = 4.934 Å, b = 10.216 Å, c = 17.263 Å, α = 91.12 °, β = 92.03 °, γ = 91.07 °
Ti: neighbours 6 O at 1.74–2.23 Å
Cr: neighbours 4 to 5 O at 1.56–2.05 Å
O: neighbours 1 to 2 Cr at 1.56–2.05 Å, 0 to 2 Ti at 1.74–2.23 Å
Volume 869.3 Å³ per formula unit, formation energy -137.34 eV per formula unit